Polymorphs of MnPd2Sn (calculated, machine-learned potential, ±7 meV/atom)

a) P4/mmm, 65.0 Å³ per formula unit, energy above the lowest 114 meV/atom; a = 3.278 Å, c = 6.049 Å
   Mn (0.500, 0.500, 0.000): 8 Pd at 2.75 Å, 2 Sn at 3.02 Å, 4 Mn at 3.28 Å
   Sn (0.500, 0.500, 0.500): 8 Pd at 2.78 Å, 2 Mn at 3.02 Å, 4 Sn at 3.28 Å
   Pd (0.000, 0.000, 0.245): 4 Mn at 2.75 Å, 4 Sn at 2.78 Å, 6 Pd at 2.96–3.28 Å
b) Fm-3m, 63.9 Å³ per formula unit, energy above the lowest 0 meV/atom; a = 6.347 Å
   Mn (0.500, 0.000, 0.000): 8 Pd at 2.75 Å, 6 Sn at 3.17 Å
   Sn (0.500, 0.000, 0.500): 8 Pd at 2.75 Å, 6 Mn at 3.17 Å
   Pd (0.250, 0.750, 0.250): 4 Sn at 2.75 Å, 4 Mn at 2.75 Å, 6 Pd at 3.17 Å